## Relaxed crystal structures (calculated, ±0.7 kcal/mol per atom)

Sr2YGaTi2O7
Space group Ima2 (No. 46), 52 atoms in the conventional cell
Cell: a = 22.688 Å, b = 5.598 Å, c = 5.481 Å
Sr ×8 at 0.8464 0.4790 0.9930; neighbours 9 O at 2.45–3.24 Å
Y ×4 at 0.0000 0.0000 0.5004; neighbours 8 O at 2.45–2.52 Å
Ti ×8 at 0.5618 0.9992 0.9999; neighbours 5 O at 1.96–2.62 Å, 1 Ti at 2.80 Å
Ga ×4 at 0.7500 0.9301 0.9627; neighbours 4 O at 1.83–1.90 Å
O ×8 at 0.9333 0.2461 0.7462; neighbours 2 Ti at 1.96 Å, 2 Y at 2.45–2.50 Å, 2 Sr at 2.72 Å
O ×4 at 0.7500 0.8698 0.6215; neighbours 2 Ga at 1.89 Å, 2 Sr at 2.45 Å
O ×8 at 0.6765 0.4504 0.5251; neighbours 1 Ga at 1.83 Å, 4 Sr at 2.47–3.24 Å, 1 Ti at 2.62 Å
O ×8 at 0.5686 0.7527 0.2530; neighbours 2 Ti at 1.96 Å, 2 Y at 2.49–2.52 Å, 2 Sr at 2.78–2.85 Å
Volume 174.0 Å³ per formula unit, formation energy -894 kcal/mol

Sr2YGaV2O7
Space group Ima2 (No. 46), 52 atoms in the conventional cell
Cell: a = 22.636 Å, b = 5.529 Å, c = 5.424 Å
Sr ×8 at 0.6521 0.5199 0.4943; neighbours 9 O at 2.44–3.18 Å
Y ×4 at 0.0000 0.5000 0.5002; neighbours 8 O at 2.40–2.43 Å
V ×8 at 0.9437 0.0007 0.5001; neighbours 5 O at 1.94–2.72 Å, 1 V at 2.55 Å
Ga ×4 at 0.7500 0.0701 0.4599; neighbours 4 O at 1.83–1.90 Å
O ×8 at 0.5634 0.7518 0.2486; neighbours 2 V at 1.94 Å, 2 Y at 2.40–2.42 Å, 2 Sr at 2.73 Å
O ×4 at 0.7500 0.1233 0.1139; neighbours 2 Ga at 1.89 Å, 2 Sr at 2.44 Å
O ×8 at 0.8241 0.5458 0.0235; neighbours 1 Ga at 1.83 Å, 4 Sr at 2.47–3.18 Å, 1 V at 2.72 Å
O ×8 at 0.9352 0.2491 0.7511; neighbours 2 V at 1.94 Å, 2 Y at 2.42 Å, 2 Sr at 2.80–2.84 Å
Volume 169.7 Å³ per formula unit, formation energy -842 kcal/mol

GaTaO4
Space group Pna2_1 (No. 33), 24 atoms in the conventional cell
Cell: a = 5.552 Å, b = 9.228 Å, c = 4.937 Å
Ta ×4 at 0.5826 0.6276 0.7637; neighbours 6 O at 1.90–2.14 Å
Ga ×4 at 0.4330 0.8799 0.2458; neighbours 6 O at 1.88–2.12 Å
O ×4 at 0.6462 0.7414 0.0772; neighbours 1 Ta at 1.90 Å, 2 Ga at 1.93–2.12 Å
O ×4 at 0.8769 0.7374 0.5748; neighbours 2 Ta at 1.93–2.14 Å, 1 Ga at 1.98 Å
O ×4 at 0.1382 0.9913 0.4207; neighbours 2 Ta at 1.92–2.04 Å, 1 Ga at 2.12 Å
O ×4 at 0.3603 0.9869 0.9177; neighbours 2 Ga at 1.88–1.94 Å, 1 Ta at 2.02 Å
Volume 63.2 Å³ per formula unit, formation energy -377 kcal/mol

GaTiTaO6
Space group P4_2nm (No. 102), 18 atoms in the conventional cell
Cell: a = 4.608 Å, c = 8.966 Å
Ta ×2 at 0.5000 0.5000 0.8337; neighbours 6 O at 1.97–1.99 Å
Ti ×2 at 0.5000 0.5000 0.4997; neighbours 6 O at 1.95 Å
Ga ×2 at 0.5000 0.5000 0.1676; neighbours 6 O at 1.97–1.99 Å
O ×4 at 0.1950 0.8050 0.1651; neighbours 1 Ti at 1.95 Å, 1 Ta at 1.97 Å, 1 Ga at 1.99 Å
O ×4 at 0.1990 0.8010 0.4995; neighbours 1 Ti at 1.96 Å, 1 Ta at 1.97 Å, 1 Ga at 1.99 Å
O ×4 at 0.1949 0.8051 0.8348; neighbours 1 Ti at 1.95 Å, 1 Ga at 1.97 Å, 1 Ta at 1.99 Å
Volume 95.2 Å³ per formula unit, formation energy -603 kcal/mol

TbGaO3
Space group Pnma (No. 62), 20 atoms in the conventional cell
Cell: a = 5.516 Å, b = 7.541 Å, c = 5.278 Å
Tb ×4 at 0.0627 0.2500 0.0159; neighbours 9 O at 2.26–3.12 Å
Ga ×4 at 0.5000 0.0000 0.0000; neighbours 6 O at 1.96–2.00 Å
O ×4 at 0.5316 0.7500 0.0995; neighbours 2 Ga at 1.96 Å, 3 Tb at 2.26–3.12 Å
O ×8 at 0.8010 0.0516 0.1973; neighbours 2 Ga at 1.98–2.00 Å, 3 Tb at 2.29–2.65 Å
Volume 54.9 Å³ per formula unit, formation energy -358 kcal/mol

Tb3Ga5O12
Space group Ia-3d (No. 230), 160 atoms in the conventional cell
Cell: a = 12.288 Å
Tb ×24 at 0.2500 0.3750 0.5000; neighbours 8 O at 2.35–2.44 Å
Ga ×24 at 0.7500 0.1250 0.0000; neighbours 4 O at 1.84 Å
Ga ×16 at 0.0000 0.5000 0.0000; neighbours 6 O at 1.99 Å
O ×96 at 0.8504 0.5282 0.0549; neighbours 2 Ga at 1.84–1.99 Å, 2 Tb at 2.35–2.44 Å
Volume 231.9 Å³ per formula unit, formation energy -1359 kcal/mol

---

## Relaxed crystal structures (±0.03 eV/atom)

### Ga2Te3O9
Space group P6_3/m (No. 176), 28 atoms in the conventional cell
Cell: a = 9.089 Å, c = 7.459 Å
Ga ×4 at 0.6667 0.3333 0.9381; neighbours 6 O at 1.92–2.04 Å
Te ×6 at 0.0411 0.5536 0.7500; neighbours 3 O at 1.88–1.90 Å
O ×6 at 0.8342 0.3427 0.7500; neighbours 1 Te at 1.90 Å, 2 Ga at 2.04 Å
O ×12 at 0.1442 0.4933 0.9317; neighbours 1 Te at 1.88 Å, 1 Ga at 1.92 Å
Volume 266.8 Å³ per formula unit, formation energy -1.515 eV/atom

---

### Ga2Te4O11
Space group P1 (No. 1), 17 atoms in the conventional cell
Cell: a = 5.119 Å, b = 6.530 Å, c = 8.165 Å, α = 75.14 °, β = 89.18 °, γ = 69.55 °
Ga ×1 at 0.6123 0.5755 0.3939; neighbours 5 O at 1.86–2.10 Å
Ga ×1 at 0.8993 0.9743 0.0116; neighbours 4 O at 1.85 Å
Te ×1 at 0.6364 0.6011 0.8137; neighbours 3 O at 1.88 Å
Te ×1 at 0.3157 0.1859 0.7357; neighbours 4 O at 1.86–2.16 Å
Te ×1 at 0.8601 0.0067 0.3980; neighbours 3 O at 1.85–1.90 Å
Te ×1 at 0.1918 0.4433 0.1927; neighbours 4 O at 1.87–2.35 Å
O ×1 at 0.5536 0.1820 0.9082; neighbours 1 Ga at 1.86 Å, 1 Te at 1.86 Å
O ×1 at 0.0211 0.4385 0.8179; neighbours 2 Te at 1.88–2.06 Å
O ×1 at 0.1687 0.9705 0.8585; neighbours 1 Ga at 1.85 Å, 1 Te at 1.88 Å
O ×1 at 0.5189 0.5430 0.6179; neighbours 1 Ga at 1.86 Å, 1 Te at 1.89 Å
O ×1 at 0.9168 0.1302 0.1691; neighbours 1 Ga at 1.85 Å, 1 Te at 1.90 Å
O ×1 at 0.9868 0.3991 0.3823; neighbours 1 Te at 1.87 Å, 1 Ga at 1.88 Å
O ×1 at 0.5591 0.2660 0.4090; neighbours 2 Te at 1.87–2.35 Å, 1 Ga at 2.10 Å
O ×1 at 0.6464 0.8886 0.7011; neighbours 2 Te at 1.88–2.16 Å
O ×1 at 0.6317 0.8688 0.3365; neighbours 1 Te at 1.85 Å, 1 Ga at 1.89 Å
O ×1 at 0.8784 0.6882 0.0561; neighbours 1 Ga at 1.85 Å, 1 Te at 1.93 Å
O ×1 at 0.2996 0.6736 0.2378; neighbours 1 Ga at 1.88 Å, 1 Te at 1.89 Å
Volume 246.3 Å³ per formula unit, formation energy -1.460 eV/atom

---

### GaVTe2O8
Space group P2_1/c (No. 14), 48 atoms in the conventional cell
Cell: a = 7.879 Å, b = 4.892 Å, c = 17.656 Å, β = 112.67 °
V ×4 at 0.2739 0.2203 0.4285; neighbours 4 O at 1.61–1.82 Å
Ga ×4 at 0.9840 0.7448 0.3238; neighbours 6 O at 1.87–2.05 Å
Te ×4 at 0.6653 0.2627 0.2205; neighbours 4 O at 1.86–2.11 Å
Te ×4 at 0.7956 0.1626 0.4315; neighbours 3 O at 1.88–1.90 Å
O ×4 at 0.7534 0.5738 0.2841; neighbours 1 Te at 1.86 Å, 1 Ga at 1.87 Å
O ×4 at 0.9693 0.9133 0.4239; neighbours 1 Te at 1.88 Å, 1 Ga at 1.99 Å
O ×4 at 0.2260 0.9298 0.3615; neighbours 1 V at 1.79 Å, 1 Ga at 1.98 Å, 1 Te at 2.11 Å
O ×4 at 0.1039 0.5740 0.2503; neighbours 1 Te at 1.92 Å, 2 Ga at 2.02–2.05 Å
O ×4 at 0.0934 0.4365 0.4014; neighbours 1 V at 1.69 Å, 1 Ga at 2.00 Å
O ×4 at 0.6332 0.1025 0.3210; neighbours 2 Te at 1.90–2.04 Å
O ×4 at 0.6643 0.8982 0.4664; neighbours 1 V at 1.82 Å, 1 Te at 1.90 Å
O ×4 at 0.4443 0.3779 0.4187; neighbours 1 V at 1.61 Å
Volume 157.0 Å³ per formula unit, formation energy -1.741 eV/atom

---

### ZnGa2Te4O12
Space group I-42d (No. 122), 76 atoms in the conventional cell
Cell: a = 10.509 Å, c = 10.640 Å
Zn ×4 at 0.0000 0.0000 0.0000; neighbours 4 O at 1.93 Å
Ga ×8 at 0.7500 0.1200 0.3750; neighbours 4 O at 1.83 Å
Te ×16 at 0.1113 0.1480 0.2614; neighbours 3 O at 1.86–1.90 Å
O ×16 at 0.0960 0.1285 0.0881; neighbours 1 Te at 1.86 Å, 1 Zn at 1.93 Å
O ×16 at 0.8274 0.2105 0.5021; neighbours 1 Ga at 1.84 Å, 1 Te at 1.89 Å
O ×16 at 0.3721 0.9702 0.4593; neighbours 1 Ga at 1.83 Å, 1 Te at 1.90 Å
Volume 293.8 Å³ per formula unit, formation energy -1.525 eV/atom

---

### Ga2TiO5
Space group Cmcm (No. 63), 32 atoms in the conventional cell
Cell: a = 3.616 Å, b = 9.773 Å, c = 9.925 Å
Ti ×4 at 0.5000 0.1789 0.7500; neighbours 6 O at 1.84–2.14 Å
Ga ×8 at 0.5000 0.1377 0.4415; neighbours 6 O at 1.89–2.19 Å
O ×8 at 0.5000 0.0462 0.8813; neighbours 1 Ti at 1.84 Å, 2 Ga at 1.89–1.97 Å
O ×8 at 0.0000 0.1925 0.0756; neighbours 3 Ga at 1.89–2.13 Å, 1 Ti at 2.14 Å
O ×4 at 0.5000 0.2500 0.2500; neighbours 2 Ti at 1.94 Å, 2 Ga at 2.19 Å
Volume 87.7 Å³ per formula unit, formation energy -2.603 eV/atom

---

### Ga2TiO5
Space group P2_1 (No. 4), 32 atoms in the conventional cell
Cell: a = 5.197 Å, b = 9.844 Å, c = 7.305 Å, β = 110.55 °
Ti ×2 at 0.1378 0.2491 0.4089; neighbours 6 O at 1.83–2.16 Å
Ti ×2 at 0.7615 0.0610 0.0655; neighbours 6 O at 1.82–2.16 Å
Ga ×2 at 0.2233 0.5616 0.4298; neighbours 6 O at 1.90–2.13 Å
Ga ×2 at 0.2245 0.9345 0.4314; neighbours 6 O at 1.88–2.19 Å
Ga ×2 at 0.8768 0.7506 0.0951; neighbours 6 O at 1.89–2.07 Å
Ga ×2 at 0.7732 0.4343 0.0684; neighbours 6 O at 1.88–2.24 Å
O ×2 at 0.4016 0.1165 0.4738; neighbours 1 Ti at 1.83 Å, 2 Ga at 1.90–1.99 Å
O ×2 at 0.4048 0.3807 0.4748; neighbours 1 Ti at 1.83 Å, 2 Ga at 1.88–1.99 Å
O ×2 at 0.0130 0.7508 0.3821; neighbours 1 Ti at 1.95 Å, 3 Ga at 1.96–2.13 Å
O ×2 at 0.8753 0.0745 0.3428; neighbours 2 Ti at 1.91–2.14 Å, 2 Ga at 1.91–2.19 Å
O ×2 at 0.8873 0.4303 0.3455; neighbours 3 Ga at 1.90–2.08 Å, 1 Ti at 2.16 Å
O ×2 at 0.1263 0.5799 0.1553; neighbours 3 Ga at 1.90–2.24 Å, 1 Ti at 1.91 Å
O ×2 at 0.1124 0.9262 0.1519; neighbours 3 Ga at 1.90–2.07 Å, 1 Ti at 2.16 Å
O ×2 at 0.9855 0.2485 0.1251; neighbours 2 Ti at 1.94–2.14 Å, 2 Ga at 1.98–2.10 Å
O ×2 at 0.5944 0.6162 0.0214; neighbours 1 Ti at 1.82 Å, 2 Ga at 1.91–1.99 Å
O ×2 at 0.6000 0.8853 0.0227; neighbours 2 Ga at 1.88 Å, 1 Ti at 1.90 Å
Volume 87.5 Å³ per formula unit, formation energy -2.605 eV/atom